# Polymorphs of Na3BiO4 (computed, from a machine-learned potential, ±7 meV/atom)

A) Cmmm, 101.9 Å³ per formula unit, relative energy 33 meV/atom; a = 6.672 Å, b = 9.306 Å, c = 3.282 Å
   Na (0.750, 0.250, 0.500): 6 O at 2.33–2.36 Å
   Na (0.500, 0.000, 0.000): 6 O at 2.48–2.65 Å
   Bi (0.000, 0.000, 0.000): 6 O at 2.01–2.21 Å
   O (0.779, 0.000, 0.500): 2 Bi at 2.21 Å, 4 Na at 2.33–2.48 Å
   O (0.500, 0.716, 0.000): 1 Bi at 2.01 Å, 5 Na at 2.36–2.65 Å

B) P2/c, 102.3 Å³ per formula unit, relative energy 0 meV/atom; a = 5.823 Å, b = 6.652 Å, c = 5.615 Å, β = 109.8 °
   Na (0.000, 0.382, 0.750): 6 O at 2.35–2.43 Å
   Na (0.500, 0.397, 0.250): 6 O at 2.30–2.68 Å
   Na (0.500, 0.129, 0.750): 6 O at 2.30–2.55 Å
   Bi (0.000, 0.864, 0.750): 6 O at 2.04–2.18 Å
   O (0.235, 0.655, 0.967): 1 Bi at 2.04 Å, 5 Na at 2.30–2.49 Å
   O (0.207, 0.900, 0.498): 2 Bi at 2.16–2.18 Å, 4 Na at 2.37–2.68 Å